Crystal structures (computed, from a machine-learned potential, ±0.05 eV/atom)

### Ba4Sb2O
Space group I4/mmm (No. 139), 14 atoms in the conventional cell
Cell: a = 5.221 Å, c = 18.112 Å
Ba ×4 at 0.5000 0.5000 0.1707; neighbours 1 O at 3.09 Å, 5 Sb at 3.47–3.74 Å
Ba ×4 at 0.5000 0.0000 0.5000; neighbours 2 O at 2.61 Å, 4 Sb at 3.61 Å
Sb ×4 at 0.5000 0.5000 0.3625; neighbours 9 Ba at 3.47–3.74 Å
O ×2 at 0.5000 0.5000 0.0000; neighbours 6 Ba at 2.61–3.09 Å
Volume 246.8 Å³ per formula unit, formation energy -1.780 eV/atom

---

### Fe3P2O10
Space group P-1 (No. 2), 15 atoms in the conventional cell
Cell: a = 5.026 Å, b = 5.290 Å, c = 7.064 Å, α = 109.10 °, β = 108.27 °, γ = 93.42 °
Fe ×1 at 0.5000 0.0000 0.5000; neighbours 6 O at 1.97–2.04 Å, 2 Fe at 2.65 Å
Fe ×1 at 0.5000 0.5000 0.5000; neighbours 6 O at 1.79–2.04 Å, 2 Fe at 2.65 Å
Fe ×1 at 0.5000 0.5000 0.0000; neighbours 6 O at 1.94–2.05 Å
P ×2 at 0.8682 0.1395 0.2248; neighbours 4 O at 1.50–1.58 Å
O ×2 at 0.8034 0.8314 0.6630; neighbours 1 P at 1.56 Å, 2 Fe at 2.00–2.04 Å
O ×2 at 0.7509 0.8475 0.0847; neighbours 1 P at 1.50 Å, 1 Fe at 1.96 Å
O ×2 at 0.8233 0.3440 0.1179; neighbours 1 P at 1.50 Å, 1 Fe at 1.94 Å
O ×2 at 0.2580 0.7808 0.5897; neighbours 1 P at 1.58 Å, 2 Fe at 2.01–2.04 Å
O ×2 at 0.5510 0.3684 0.7091; neighbours 3 Fe at 1.79–2.05 Å
Volume 165.8 Å³ per formula unit, formation energy -1.951 eV/atom

---

### CaH4SO6
Space group C2/c (No. 15), 48 atoms in the conventional cell
Cell: a = 6.245 Å, b = 15.030 Å, c = 5.659 Å, β = 114.45 °
Ca ×4 at 0.5000 0.8307 0.7500; neighbours 8 O at 2.35–2.54 Å
H ×8 at 0.2530 0.9958 0.4106; neighbours 1 O at 0.97 Å
H ×8 at 0.2582 0.5877 0.7556; neighbours 1 O at 0.97 Å
S ×4 at 0.0000 0.8273 0.7500; neighbours 4 O at 1.47 Å
O ×8 at 0.2010 0.8828 0.9159; neighbours 1 S at 1.48 Å, 1 Ca at 2.54 Å
O ×8 at 0.5849 0.7282 0.0924; neighbours 1 S at 1.47 Å, 2 Ca at 2.36–2.53 Å
O ×8 at 0.7858 0.5674 0.9215; neighbours 2 H at 0.97 Å, 1 Ca at 2.35 Å
Volume 120.9 Å³ per formula unit, formation energy -1.814 eV/atom